Crystal structures (computed, ±0.03 eV per atom)

### CsCu3HfSe4
Space group P-43m (No. 215), 9 atoms in the conventional cell
Cell: a = 6.395 Å
Cs ×1 at 0.5000 0.5000 0.5000; neighbours 4 Se at 3.10 Å
Hf ×1 at 0.0000 0.0000 0.0000; neighbours 4 Se at 2.44 Å
Cu ×3 at 0.0000 0.5000 0.0000; neighbours 4 Se at 2.68 Å
Se ×4 at 0.2204 0.2204 0.2204; neighbours 1 Hf at 2.44 Å, 3 Cu at 2.68 Å, 1 Cs at 3.10 Å
Volume 261.5 Å³ per formula unit, formation energy -6.38 eV per formula unit
Same arrangement of atoms: Cu3HgCrSe4, KCu3MnSe4, CdCu3GaSe4, Cu3PbVSe4

### Cs3Hf2CuTe10
Space group P-1 (No. 2), 32 atoms in the conventional cell
Cell: a = 9.896 Å, b = 10.896 Å, c = 11.058 Å, α = 92.20 °, β = 90.29 °, γ = 101.56 °
Cs ×2 at 0.1166 0.8900 0.7378; neighbours 1 Cu at 3.64 Å, 11 Te at 3.73–4.70 Å, 2 Hf at 4.95 Å, 4 Cs at 5.03–6.00 Å
Cs ×2 at 0.5561 0.7604 0.6085; neighbours 11 Te at 3.79–4.67 Å, 1 Cu at 4.16 Å, 2 Hf at 4.97–5.11 Å, 7 Cs at 5.03–6.00 Å
Cs ×2 at 0.6995 0.6231 0.1046; neighbours 11 Te at 3.69–4.49 Å, 5 Cs at 4.83–5.98 Å, 2 Hf at 4.95 Å
Hf ×2 at 0.8914 0.3775 0.6360; neighbours 2 Cu at 2.85–2.87 Å, 7 Te at 2.86–3.03 Å, 1 Hf at 3.77 Å, 3 Cs at 4.95–5.11 Å
Hf ×2 at 0.6912 0.1571 0.8565; neighbours 7 Te at 2.83–3.04 Å, 1 Hf at 3.77 Å, 3 Cs at 4.95–4.97 Å
Cu ×2 at 0.0819 0.3728 0.4420; neighbours 4 Te at 2.55–2.70 Å, 2 Hf at 2.85–2.87 Å, 2 Cs at 3.64–4.16 Å
Te ×2 at 0.1611 0.5615 0.6067; neighbours 2 Cu at 2.69–2.70 Å, 2 Hf at 2.86–3.03 Å, 3 Cs at 3.92–4.21 Å
Te ×2 at 0.0743 0.2005 0.5942; neighbours 1 Cu at 2.56 Å, 1 Te at 2.83 Å, 1 Hf at 2.92 Å, 4 Cs at 3.89–4.26 Å
Te ×2 at 0.8070 0.5955 0.7652; neighbours 1 Cu at 2.55 Å, 1 Te at 2.96 Å, 1 Hf at 2.99 Å, 3 Cs at 3.79–3.99 Å
Te ×2 at 0.7853 0.1108 0.6038; neighbours 2 Te at 2.83–3.26 Å, 2 Hf at 2.89–3.01 Å, 4 Cs at 3.91–4.70 Å
Te ×2 at 0.9235 0.3650 0.8969; neighbours 1 Te at 2.77 Å, 2 Hf at 2.91 Å, 2 Cs at 3.71–4.49 Å
Te ×2 at 0.6050 0.3596 0.7097; neighbours 2 Hf at 2.92–3.04 Å, 2 Te at 2.96–3.01 Å, 3 Cs at 3.69–4.67 Å
Te ×2 at 0.9632 0.1241 0.9332; neighbours 1 Te at 2.77 Å, 1 Hf at 2.91 Å, 3 Cs at 3.73–3.91 Å
Te ×2 at 0.4672 0.0868 0.6914; neighbours 1 Hf at 2.83 Å, 2 Te at 3.01–3.26 Å, 4 Cs at 3.74–4.40 Å
Te ×2 at 0.6674 0.9077 0.9311; neighbours 1 Te at 2.81 Å, 1 Hf at 2.84 Å, 3 Cs at 3.77–4.50 Å
Te ×2 at 0.5948 0.2491 0.0771; neighbours 1 Te at 2.81 Å, 1 Hf at 2.84 Å, 4 Cs at 3.79–4.07 Å
Volume 583.6 Å³ per formula unit, formation energy -13.63 eV per formula unit

### Cs2CuMoI6
Space group Fm-3m (No. 225), 40 atoms in the conventional cell
Cell: a = 11.319 Å
Cs ×8 at 0.7500 0.2500 0.2500; neighbours 12 I at 4.00 Å
Cu ×4 at 0.0000 0.0000 0.5000; neighbours 6 I at 2.86 Å
Mo ×4 at 0.0000 0.0000 0.0000; neighbours 6 I at 2.80 Å
I ×24 at 0.7474 0.0000 0.5000; neighbours 1 Mo at 2.80 Å, 1 Cu at 2.86 Å, 4 Cs at 4.00 Å
Volume 362.6 Å³ per formula unit, formation energy -8.50 eV per formula unit
Same arrangement of atoms: Sr2DySbO6, NdEu2TaO6, K2AgYI6, Sr2CrWO6

### Cs2CuNdI6
Space group Fm-3m (No. 225), 40 atoms in the conventional cell
Cell: a = 11.800 Å
Cs ×8 at 0.7500 0.7500 0.7500; neighbours 12 I at 4.17 Å
Nd ×4 at 0.5000 0.5000 0.5000; neighbours 6 I at 3.05 Å
Cu ×4 at 0.5000 0.5000 0.0000; neighbours 6 I at 2.85 Å
I ×24 at 0.2412 0.0000 0.0000; neighbours 1 Cu at 2.85 Å, 1 Nd at 3.05 Å, 4 Cs at 4.17 Å
Volume 410.8 Å³ per formula unit, formation energy -14.23 eV per formula unit
Same arrangement of atoms: Ba2ScPaO6, K2AuSbBr6, Rb2NaCeF6, Rb2YAuBr6